## M2YNbO6 (Fm-3m), M = Ca, Sr and Ba (calculated, from a machine-learned potential, ±0.03 eV per atom)

compound,a (Å),M–O distance (Å),energy of formation (eV per formula unit)
Ca2YNbO6,8.241,2.92,−32.12
Sr2YNbO6,8.305,2.94,−33.73
Ba2YNbO6,8.414,2.98,−34.57

* * *

## A2ZnGa (Fm-3m), A = Eu, Gd, Dy, Tm and Yb (±1.2 kcal/mol per atom)

compound  a (Å)  volume per formula unit (Å³)  energy of formation (kcal/mol)
Eu2ZnGa   7.542  107.3                         -32
Gd2ZnGa   7.149  91.3                          -48
Dy2ZnGa   7.054  87.7                          -51
Tm2ZnGa   6.969  84.6                          -50
Yb2ZnGa   7.172  92.2                          -36

* * *

## Q2ZnTl (Fm-3m), Q = Pm, Sm, Dy, Ho, Yb and Lu (±5 kJ/mol per atom)

compound,a (Å),volume per formula unit (Å³),formation energy from the elements (kJ/mol)
Pm2ZnTl,7.475,104.4,-173
Sm2ZnTl,7.459,103.8,-173
Dy2ZnTl,7.316,97.9,-169
Ho2ZnTl,7.288,96.8,-167
Yb2ZnTl,7.457,103.7,-153
Lu2ZnTl,7.186,92.8,-146